# Relaxed crystal structure (calculated, ±0.03 eV per atom)

Fe5O3F7
Space group C2 (No. 5), 60 atoms in the conventional cell
Cell: a = 6.642 Å, b = 6.579 Å, c = 15.380 Å, β = 90.37 °
Fe ×4 at 0.9953 0.0335 0.8083; neighbours 2 O at 1.87 Å, 4 F at 2.01–2.11 Å
Fe ×2 at 0.0000 0.9976 0.0000; neighbours 2 O at 1.97 Å, 4 F at 2.06–2.17 Å
Fe ×4 at 0.9978 0.9709 0.3980; neighbours 1 O at 1.94 Å, 5 F at 2.07–2.09 Å
Fe ×4 at 0.0344 0.4947 0.8944; neighbours 2 O at 1.86–1.90 Å, 4 F at 2.02–2.09 Å
Fe ×4 at 0.0002 0.4974 0.3009; neighbours 2 O at 1.90–1.93 Å, 4 F at 2.01–2.09 Å
Fe ×2 at 0.0000 0.5204 0.5000; neighbours 2 O at 1.88 Å, 4 F at 1.98–2.17 Å
O ×4 at 0.6867 0.5073 0.1001; neighbours 3 Fe at 1.86–1.97 Å
O ×4 at 0.9997 0.6762 0.3977; neighbours 3 Fe at 1.88–1.94 Å
O ×4 at 0.0084 0.3164 0.7975; neighbours 3 Fe at 1.87–1.93 Å
F ×4 at 0.7202 0.5087 0.8961; neighbours 3 Fe at 2.01–2.17 Å
F ×4 at 0.6951 0.5034 0.2938; neighbours 3 Fe at 2.02–2.09 Å
F ×4 at 0.7049 0.4825 0.4999; neighbours 3 Fe at 1.98–2.08 Å
F ×4 at 0.6986 0.5016 0.7079; neighbours 3 Fe at 2.01–2.09 Å
F ×4 at 0.0090 0.7132 0.7989; neighbours 3 Fe at 2.06–2.11 Å
F ×2 at 0.0000 0.6843 0.0000; neighbours 3 Fe at 2.06 Å
F ×2 at 0.0000 0.3147 0.0000; neighbours 3 Fe at 2.02–2.09 Å
F ×4 at 0.9991 0.2858 0.4004; neighbours 3 Fe at 2.07–2.17 Å
Volume 168.0 Å³ per formula unit, formation energy -33.17 eV per formula unit